# Crystal structures of LiSbPO5 (calculated, ±5 kJ/mol)

a) P1, 95.2 Å³ per formula unit, relative energy 0.0 kJ/mol; a = 8.291 Å, b = 9.977 Å, c = 10.401 Å, α = 81.1 °, β = 71.8 °, γ = 68.9 °
   Li: 4 to 5 O at 1.87–2.49 Å
   Sb: 4 to 6 O at 1.86–2.34 Å
   P: 4 O at 1.48–1.60 Å
   O: 0 to 1 P at 1.48–1.60 Å, 0 to 2 Sb at 1.86–2.34 Å, 0 to 2 Li at 1.87–2.49 Å

b) P1, 97.9 Å³ per formula unit, relative energy 14.7 kJ/mol; a = 5.201 Å, b = 5.621 Å, c = 7.433 Å, α = 107.5 °, β = 103.1 °, γ = 99.1 °
   Li: 4 to 5 O at 1.92–2.28 Å
   Sb: 4 to 6 O at 1.86–2.37 Å
   P: 4 O at 1.49–1.58 Å
   O: 0 to 2 Sb at 1.86–2.37 Å, 0 to 2 Li at 1.92–2.28 Å, 0 to 1 P at 1.49–1.58 Å


# Mixtures of solids and their lowest-energy products at 0 K

Sb2S3 + 2 Dy -> 2 Sb + Dy2S3
Formation energies (kJ/mol): Sb2S3 -147; Dy 0; Sb 0; Dy2S3 -1156.
ΔE = 2×(0) + 1×(-1156) − 1×(-147) − 2×(0) = -1009 ± 20 kJ/mol

CeTe2 + Mg -> CeTe + MgTe
Formation energies (kJ/mol): CeTe2 -449; Mg 0; CeTe -330; MgTe -208.
ΔE = 1×(-330) + 1×(-208) − 1×(-449) − 1×(0) = -89 ± 15 kJ/mol

GaF3 + IrF4: no products of lower energy found

2 AcI3 + 3 Nd -> 2 Ac + 3 NdI2
Formation energies (kJ/mol): AcI3 -640.8; Nd 0.0; Ac 0.0; NdI2 -437.5.
ΔE = 2×(0.0) + 3×(-437.5) − 2×(-640.8) − 3×(0.0) ≈ -31 ± 20 kJ/mol

Np2O5 + WO2 -> 2 NpO2 + WO3
Formation energies (kJ/mol): Np2O5 -2175; WO2 -593; NpO2 -1064; WO3 -851.
ΔE = 2×(-1064) + 1×(-851) − 1×(-2175) − 1×(-593) = -211 ± 16 kJ/mol

MnO2 + GeO2: no products of lower energy found


# A3SbS3 in P2_13 (No. 198): A = Na, K, Rb and Cs (±0.03 eV/atom)

| compound | a (Å) | A–S distance (Å) | energy of formation (eV/atom) |
| --- | --- | --- | --- |
| Na3SbS3 | 8.602 | 2.84 | −1.040 |
| K3SbS3 | 9.365 | 3.11 | −1.153 |
| Rb3SbS3 | 9.727 | 3.24 | −1.150 |
| Cs3SbS3 | 10.156 | 3.39 | −1.181 |